Crystal structure (calculated, machine-learned potential, ±0.6 kJ/mol per atom)

Si
Space group C2/m (No. 12), 16 atoms in the conventional cell
Cell: a = 13.775 Å, b = 3.829 Å, c = 6.315 Å, β = 96.77 °
Si ×4 at 0.0554 0.0000 0.8739
Si ×4 at 0.0589 0.5000 0.6533
Si ×4 at 0.2126 0.0000 0.0573
Si ×4 at 0.2271 0.5000 0.5856
Volume 20.7 Å³ per formula unit, formation energy 9 kJ/mol